## Relaxed crystal structure (computed, ±0.03 eV per atom)

NaTiP2O7
Space group P2_1/c (No. 14), 44 atoms in the conventional cell
Cell: a = 8.642 Å, b = 5.228 Å, c = 13.313 Å, β = 116.91 °
Na ×4; neighbours 9 O at 2.39–2.99 Å
Ti ×4; neighbours 6 O at 1.92–2.11 Å
P ×4; neighbours 4 O at 1.49–1.60 Å
P ×4; neighbours 4 O at 1.50–1.60 Å
O ×4; neighbours 1 P at 1.49 Å, 1 Ti at 2.03 Å, 1 Na at 2.90 Å
O ×4; neighbours 1 P at 1.51 Å, 1 Ti at 2.09 Å, 1 Na at 2.43 Å
O ×4; neighbours 1 P at 1.50 Å, 1 Ti at 1.92 Å
O ×4; neighbours 1 P at 1.52 Å, 1 Ti at 2.07 Å, 2 Na at 2.39–2.72 Å
O ×4; neighbours 2 P at 1.60 Å
O ×4; neighbours 1 P at 1.51 Å, 1 Ti at 2.11 Å, 2 Na at 2.47–2.50 Å
O ×4; neighbours 1 P at 1.53 Å, 1 Ti at 2.03 Å, 3 Na at 2.45–2.99 Å
Volume 134.1 Å³ per formula unit, formation energy -30.21 eV per formula unit